Crystal structure (computed, ±3 kJ/mol per atom)

KNaTiO3
Space group C2/c (No. 15), 24 atoms in the conventional cell
Cell: a = 5.751 Å, b = 10.907 Å, c = 5.444 Å, β = 97.93 °
K ×4 at 0.5000 0.2370 0.2500; neighbours 8 O at 2.77–3.08 Å
Na ×4 at 0.0000 0.4232 0.2500; neighbours 5 O at 2.28–2.32 Å
Ti ×4 at 0.5000 0.4469 0.7500; neighbours 5 O at 1.76–2.00 Å
O ×8 at 0.2852 0.4734 0.0045; neighbours 2 Ti at 1.90–2.00 Å, 2 Na at 2.29–2.32 Å, 2 K at 3.04–3.08 Å
O ×4 at 0.0000 0.2143 0.2500; neighbours 1 Ti at 1.76 Å, 1 Na at 2.28 Å, 4 K at 2.77–2.89 Å
Volume 84.6 Å³ per formula unit, formation energy -1552 kJ/mol

* * *

Polymorphs of K4MgTi2S6 (±8 kJ/mol)

A) P1, 325.7 Å³ per formula unit, energy above the lowest 17.8 kJ/mol; a = 6.524 Å, b = 7.687 Å, c = 7.886 Å, α = 118.7 °, β = 97.7 °, γ = 102.4 °
   K: 5 to 6 S at 2.96–3.97 Å
   Mg: 4 S at 2.40–2.54 Å
   Ti: 5 S at 2.36–2.72 Å
   S: 1 to 2 Ti at 2.36–2.72 Å, 0 to 1 Mg at 2.40–2.54 Å, 3 to 4 K at 2.96–3.97 Å
B) P1, 318.9 Å³ per formula unit, energy above the lowest 0.0 kJ/mol; a = 6.508 Å, b = 6.758 Å, c = 7.610 Å, α = 86.6 °, β = 74.3 °, γ = 81.9 °
   K: 6 to 7 S at 2.97–3.93 Å
   Mg: 4 S at 2.42–2.44 Å
   Ti: 5 S at 2.26–2.64 Å
   S: 1 to 2 Ti at 2.26–2.64 Å, 3 to 5 K at 2.97–3.93 Å, 0 to 1 Mg at 2.42–2.44 Å

* * *

Polymorphs of KTiF4 (±0.9 kcal/mol)

a) C2/m, 101.9 Å³ per formula unit, energy above the lowest 5.6 kcal/mol; a = 13.894 Å, b = 4.009 Å, c = 8.436 Å, β = 119.8 °
   K (0.691, 0.000, 0.654): 7 F at 2.61–3.35 Å
   Ti (0.508, 0.500, 0.196): 6 F at 1.86–2.05 Å
   F (0.604, 0.500, 0.079): 2 Ti at 2.02–2.05 Å, 1 K at 2.61 Å
   F (0.392, 0.500, 0.247): 1 Ti at 1.86 Å, 2 K at 2.64 Å
   F (0.858, 0.000, 0.577): 1 Ti at 1.90 Å, 3 K at 2.63–2.70 Å
   F (0.510, 0.000, 0.204): 2 Ti at 2.01 Å, 1 K at 3.35 Å

b) Pnma, 91.7 Å³ per formula unit, energy above the lowest 0.0 kcal/mol; a = 12.049 Å, b = 7.698 Å, c = 7.905 Å
   K (0.989, 0.250, 0.877): 7 F at 2.63–2.73 Å
   K (0.970, 0.250, 0.375): 9 F at 2.70–3.00 Å
   Ti (0.753, 0.501, 0.627): 6 F at 1.89–2.02 Å
   F (0.214, 0.250, 0.830): 2 Ti at 2.02 Å, 1 K at 2.73 Å
   F (0.204, 0.250, 0.415): 2 Ti at 2.01 Å, 1 K at 2.84 Å
   F (0.743, 0.549, 0.877): 2 Ti at 2.01 Å, 1 K at 3.00 Å
   F (0.899, 0.053, 0.113): 1 Ti at 1.89 Å, 3 K at 2.63–2.71 Å
   F (0.906, 0.050, 0.639): 1 Ti at 1.89 Å, 3 K at 2.63–2.75 Å

c) Pmmn, 102.6 Å³ per formula unit, energy above the lowest 6.7 kcal/mol; a = 8.400 Å, b = 12.181 Å, c = 4.010 Å; origin choice 2
   K (0.750, 0.940, 0.247): 7 F at 2.55–3.42 Å
   Ti (0.557, 0.250, 0.253): 6 F at 1.88–2.03 Å
   F (0.750, 0.351, 0.254): 2 Ti at 2.03 Å, 1 K at 2.55 Å
   F (0.430, 0.123, 0.253): 1 Ti at 1.88 Å, 2 K at 2.62 Å
   F (0.050, 0.750, 0.247): 2 Ti at 2.01 Å, 2 K at 3.42 Å

d) C2/m, 102.4 Å³ per formula unit, energy above the lowest 6.7 kcal/mol; a = 12.779 Å, b = 8.395 Å, c = 4.011 Å, β = 107.8 °
   K (0.690, 0.000, 0.685): 7 F at 2.54–3.41 Å
   Ti (0.500, 0.307, 0.000): 6 F at 1.88–2.03 Å
   F (0.101, 0.000, 0.098): 2 Ti at 2.03 Å, 1 K at 2.54 Å
   F (0.372, 0.180, 0.876): 1 Ti at 1.88 Å, 2 K at 2.62 Å
   F (0.500, 0.299, 0.500): 2 Ti at 2.01 Å, 2 K at 3.41 Å

* * *

Crystal structures (±0.05 eV per atom)

KLi3Ca7Ti2Si12O38
Space group C2/c (No. 15), 252 atoms in the conventional cell
Cell: a = 16.900 Å, b = 9.729 Å, c = 20.768 Å, β = 112.52 °
K ×4 at 0.0000 0.9300 0.7500; neighbours 12 O at 3.08–3.22 Å
Li ×8 at 0.7542 0.6827 0.7516; neighbours 4 O at 1.89–1.91 Å
Li ×4 at 0.0000 0.4174 0.7500; neighbours 4 O at 1.90 Å
Ca ×4 at 0.0000 0.0000 0.5000; neighbours 8 O at 2.34–2.90 Å
Ca ×8 at 0.2775 0.5758 0.4864; neighbours 6 O at 2.36–2.43 Å
Ca ×8 at 0.9284 0.3593 0.5001; neighbours 6 O at 2.39–2.44 Å
Ca ×8 at 0.6472 0.7894 0.5077; neighbours 7 O at 2.34–3.14 Å
Ti ×8 at 0.8346 0.4301 0.7516; neighbours 6 O at 1.92–1.94 Å
Si ×8 at 0.0701 0.1764 0.6407; neighbours 4 O at 1.60–1.64 Å
Si ×8 at 0.6313 0.3651 0.6406; neighbours 4 O at 1.59–1.63 Å
Si ×8 at 0.0087 0.6198 0.6395; neighbours 4 O at 1.60–1.63 Å
Si ×8 at 0.8260 0.6848 0.6408; neighbours 4 O at 1.60–1.63 Å
Si ×8 at 0.7621 0.9938 0.6384; neighbours 4 O at 1.60–1.63 Å
Si ×8 at 0.8869 0.2343 0.6403; neighbours 4 O at 1.60–1.62 Å
O ×8 at 0.9865 0.1918 0.6605; neighbours 2 Si at 1.62 Å, 1 K at 3.11 Å
O ×8 at 0.6483 0.7613 0.6946; neighbours 1 Si at 1.60 Å, 1 Li at 1.89 Å, 1 Ti at 1.94 Å
O ×8 at 0.5487 0.7157 0.5603; neighbours 1 Si at 1.61 Å, 3 Ca at 2.39–2.42 Å
O ×8 at 0.5899 0.5114 0.6499; neighbours 2 Si at 1.63 Å, 1 Ca at 2.90 Å, 1 K at 3.11 Å
O ×8 at 0.7271 0.3464 0.6952; neighbours 1 Si at 1.59 Å, 1 Li at 1.89 Å, 1 Ti at 1.92 Å
O ×8 at 0.6210 0.3522 0.5605; neighbours 1 Si at 1.61 Å, 3 Ca at 2.38–2.42 Å
O ×8 at 0.0738 0.7499 0.6590; neighbours 2 Si at 1.62 Å, 1 K at 3.16 Å
O ×8 at 0.0515 0.4948 0.6913; neighbours 1 Si at 1.60 Å, 1 Li at 1.90 Å, 1 Ti at 1.94 Å
O ×8 at 0.9783 0.5785 0.5581; neighbours 1 Si at 1.62 Å, 3 Ca at 2.40–2.44 Å
O ×8 at 0.9275 0.6800 0.6551; neighbours 2 Si at 1.63 Å, 1 K at 3.08 Å, 1 Ca at 3.14 Å
O ×8 at 0.8045 0.5936 0.6959; neighbours 1 Si at 1.60 Å, 1 Li at 1.89 Å, 1 Ti at 1.92 Å
O ×8 at 0.7708 0.6451 0.5608; neighbours 1 Si at 1.61 Å, 3 Ca at 2.37–2.42 Å
O ×8 at 0.8063 0.8429 0.6547; neighbours 2 Si at 1.62 Å, 1 K at 3.22 Å
O ×8 at 0.7141 0.0243 0.6901; neighbours 1 Si at 1.60 Å, 1 Li at 1.91 Å, 1 Ti at 1.94 Å
O ×8 at 0.6994 0.0064 0.5573; neighbours 1 Si at 1.62 Å, 3 Ca at 2.37–2.42 Å
O ×8 at 0.8433 0.0976 0.6572; neighbours 2 Si at 1.62 Å, 1 K at 3.08 Å
O ×8 at 0.8874 0.3576 0.6915; neighbours 1 Si at 1.60 Å, 1 Li at 1.91 Å, 1 Ti at 1.93 Å
O ×8 at 0.8410 0.2741 0.5589; neighbours 1 Si at 1.61 Å, 3 Ca at 2.36–2.43 Å
O ×8 at 0.1043 0.0711 0.4590; neighbours 3 Ca at 2.34–2.36 Å
Volume 788.6 Å³ per formula unit, formation energy -200.06 eV per formula unit

Ho3Bi
Space group Pm-3m (No. 221), 4 atoms in the conventional cell
Cell: a = 4.774 Å
Ho ×3 at 0.5000 0.0000 0.0000; neighbours 14 Ho at 3.38–4.77 Å, 4 Bi at 3.38 Å
Bi ×1 at 0.5000 0.5000 0.5000; neighbours 12 Ho at 3.38 Å
Volume 108.8 Å³ per formula unit, formation energy -1.72 eV per formula unit
Same arrangement of atoms: Tm3Pb, LiLa3, Ta3Bi, GdTh3

* * *

Polymorphs of K2TiF5 (±7 meV/atom)

1) Pnma, 119.3 Å³ per formula unit, energy above the lowest 8 meV/atom; a = 5.929 Å, b = 7.535 Å, c = 10.681 Å
   K: 9 to 10 F at 2.66–3.34 Å
   Ti: 6 F at 1.90–2.02 Å
   F: 1 to 2 Ti at 1.90–2.02 Å, 3 to 4 K at 2.66–3.34 Å
2) Pbcn, 122.3 Å³ per formula unit, energy above the lowest 0 meV/atom; a = 7.374 Å, b = 12.819 Å, c = 20.696 Å
   K: 9 to 11 F at 2.58–3.23 Å
   Ti: 6 F at 1.88–2.05 Å
   F: 1 to 2 Ti at 1.88–2.05 Å, 4 to 5 K at 2.58–3.23 Å

* * *

Crystal structures (±0.05 eV/atom)

KMg14TiO16
Space group Pmmm (No. 47), 32 atoms in the conventional cell
Cell: a = 4.319 Å, b = 8.484 Å, c = 8.523 Å
K ×1 at 0.5000 0.0000 0.5000; neighbours 6 O at 2.16–2.35 Å
Mg ×1 at 0.5000 0.5000 0.0000; neighbours 6 O at 2.06–2.16 Å
Mg ×1 at 0.5000 0.0000 0.0000; neighbours 6 O at 1.92–2.18 Å
Mg ×2 at 0.0000 0.2438 0.5000; neighbours 6 O at 2.07–2.18 Å
Mg ×2 at 0.0000 0.2486 0.0000; neighbours 6 O at 2.11–2.16 Å
Mg ×2 at 0.0000 0.5000 0.2468; neighbours 6 O at 2.10–2.16 Å
Mg ×2 at 0.0000 0.0000 0.2474; neighbours 6 O at 2.11–2.17 Å
Mg ×4 at 0.5000 0.2466 0.2429; neighbours 6 O at 2.07–2.21 Å
Ti ×1 at 0.5000 0.5000 0.5000; neighbours 6 O at 1.90–2.16 Å
O ×2 at 0.5000 0.5000 0.2488; neighbours 5 Mg at 2.12–2.16 Å, 1 Ti at 2.14 Å
O ×2 at 0.5000 0.0000 0.2252; neighbours 5 Mg at 1.92–2.17 Å, 1 K at 2.34 Å
O ×4 at 0.0000 0.2513 0.2510; neighbours 6 Mg at 2.11–2.16 Å
O ×1 at 0.0000 0.5000 0.5000; neighbours 4 Mg at 2.16–2.17 Å, 2 Ti at 2.16 Å
O ×1 at 0.0000 0.0000 0.5000; neighbours 4 Mg at 2.07–2.15 Å, 2 K at 2.16 Å
O ×1 at 0.0000 0.5000 0.0000; neighbours 6 Mg at 2.10–2.16 Å
O ×1 at 0.0000 0.0000 0.0000; neighbours 6 Mg at 2.11–2.16 Å
O ×2 at 0.5000 0.2765 0.5000; neighbours 1 Ti at 1.90 Å, 4 Mg at 2.18–2.21 Å, 1 K at 2.35 Å
O ×2 at 0.5000 0.2567 0.0000; neighbours 6 Mg at 2.06–2.18 Å
Volume 312.3 Å³ per formula unit, formation energy -2.936 eV/atom

ErCuGe
Space group P-3m1 (No. 164), 6 atoms in the conventional cell
Cell: a = 4.296 Å, c = 7.113 Å
Er ×2 at 0.0000 0.0000 0.7380; neighbours 6 Cu at 2.96–3.05 Å, 6 Ge at 2.97–3.24 Å, 8 Er at 3.39–4.30 Å
Cu ×2 at 0.3333 0.6667 0.5121; neighbours 3 Cu at 2.49 Å, 6 Er at 2.96–3.05 Å
Ge ×2 at 0.6667 0.3333 0.0321; neighbours 3 Ge at 2.52 Å, 6 Er at 2.97–3.24 Å
Volume 56.8 Å³ per formula unit, formation energy -0.386 eV/atom

LiSmO2
Space group P2_1/c (No. 14), 16 atoms in the conventional cell
Cell: a = 5.664 Å, b = 5.970 Å, c = 5.637 Å, β = 102.83 °
Li ×4 at 0.1613 0.6384 0.1705; neighbours 4 O at 1.88–2.15 Å
Sm ×4 at 0.2983 0.4301 0.6934; neighbours 7 O at 2.33–2.47 Å
O ×4 at 0.0713 0.1326 0.7942; neighbours 2 Li at 1.88–1.94 Å, 3 Sm at 2.33–2.43 Å
O ×4 at 0.5837 0.2611 0.0153; neighbours 2 Li at 2.05–2.15 Å, 4 Sm at 2.37–2.47 Å
Volume 46.5 Å³ per formula unit, formation energy -3.130 eV/atom

Ba2MgTmNbO6
Space group P1 (No. 1), 11 atoms in the conventional cell
Cell: a = 5.746 Å, b = 5.832 Å, c = 6.373 Å, α = 64.43 °, β = 89.23 °, γ = 61.07 °
Ba ×1 at 0.7501 0.7493 0.8544; neighbours 9 O at 2.66–3.33 Å
Ba ×1 at 0.5070 0.2235 0.1419; neighbours 9 O at 2.70–3.26 Å
Tm ×1 at 0.3039 0.6352 0.5156; neighbours 6 O at 2.17–2.34 Å
Mg ×1 at 0.9252 0.3725 0.4439; neighbours 5 O at 2.07–2.22 Å
Nb ×1 at 0.1202 0.9959 0.9815; neighbours 6 O at 2.04–2.23 Å
O ×1 at 0.1483 0.3527 0.7397; neighbours 1 Nb at 2.07 Å, 1 Tm at 2.22 Å, 1 Mg at 2.22 Å, 3 Ba at 2.72–3.31 Å
O ×1 at 0.2557 0.7928 0.7748; neighbours 1 Nb at 2.04 Å, 1 Tm at 2.17 Å, 3 Ba at 2.71–3.05 Å
O ×1 at 0.0126 0.1463 0.2455; neighbours 1 Mg at 2.09 Å, 1 Nb at 2.17 Å, 1 Tm at 2.34 Å, 3 Ba at 2.76–3.10 Å
O ×1 at 0.0846 0.6266 0.2315; neighbours 1 Mg at 2.10 Å, 1 Nb at 2.16 Å, 1 Tm at 2.25 Å, 3 Ba at 2.70–3.26 Å
O ×1 at 0.5340 0.7137 0.2316; neighbours 1 Mg at 2.07 Å, 1 Nb at 2.23 Å, 1 Tm at 2.24 Å, 3 Ba at 2.66–3.22 Å
O ×1 at 0.7230 0.2664 0.7252; neighbours 1 Mg at 2.15 Å, 1 Nb at 2.18 Å, 1 Tm at 2.19 Å, 3 Ba at 2.68–3.33 Å
Volume 163.4 Å³ per formula unit, formation energy -2.979 eV/atom

Rb2PdI6
Space group Fm-3m (No. 225), 36 atoms in the conventional cell
Cell: a = 11.068 Å
Rb ×8 at 0.2500 0.2500 0.7500; neighbours 12 I at 3.91 Å
Pd ×4 at 0.0000 0.0000 0.0000; neighbours 6 I at 2.67 Å
I ×24 at 0.7587 0.0000 0.0000; neighbours 1 Pd at 2.67 Å, 4 Rb at 3.91 Å
Volume 339.0 Å³ per formula unit, formation energy -0.868 eV/atom

InSn2Te3
Space group P-3m1 (No. 164), 6 atoms in the conventional cell
Cell: a = 4.396 Å, c = 10.863 Å
In ×1 at 0.0000 0.0000 0.0000; neighbours 6 Te at 3.11 Å
Sn ×2 at 0.3333 0.6667 0.6688; neighbours 6 Te at 3.11–3.13 Å
Te ×2 at 0.3333 0.6667 0.1652; neighbours 3 In at 3.11 Å, 3 Sn at 3.11 Å
Te ×1 at 0.0000 0.0000 0.5000; neighbours 6 Sn at 3.13 Å
Volume 181.8 Å³ per formula unit, formation energy -0.301 eV/atom

* * *

Polymorphs of Li7Ti11O24 (±7 meV/atom)

a) Pm, 422.0 Å³ per formula unit, relative energy 15 meV/atom
   Li: 4 to 6 O at 1.82–2.31 Å
   Ti: 6 O at 1.87–2.09 Å, 0 to 2 Ti at 2.88 Å
   O: 2 to 3 Ti at 1.87–2.09 Å, 0 to 3 Li at 1.82–2.31 Å

b) C2/m, 434.9 Å³ per formula unit, relative energy 2 meV/atom
   Li: 4 to 6 O at 1.96–2.11 Å
   Ti: 6 O at 1.85–2.07 Å
   O: 2 to 3 Ti at 1.85–2.07 Å, 1 to 2 Li at 1.96–2.11 Å

c) P-1, 435.7 Å³ per formula unit, relative energy 0 meV/atom
   Li: 4 to 6 O at 1.95–2.12 Å
   Ti: 6 O at 1.83–2.12 Å
   O: 2 to 3 Ti at 1.83–2.12 Å, 1 to 2 Li at 1.95–2.12 Å